Crystal structures (computed, machine-learned potential, ±0.07 eV/atom)

YRh3BSi
Space group P-6m2 (No. 187), 6 atoms in the conventional cell
Cell: a = 5.437 Å, c = 3.374 Å
Y ×1 at 0.6667 0.3333 0.0000
Si ×1 at 0.3333 0.6667 0.0000
B ×1 at 0.0000 0.0000 0.0000
Rh ×3 at 0.6790 0.8395 0.5000
Volume 86.4 Å³ per formula unit, formation energy -0.819 eV/atom

---

SmRh7B4
Space group Pmmm (No. 47), 12 atoms in the conventional cell
Cell: a = 2.890 Å, b = 5.488 Å, c = 9.464 Å
Sm ×1 at 0.5000 0.0000 0.0000
B ×2 at 0.5000 0.0000 0.3314
B ×2 at 0.5000 0.5000 0.8336
Rh ×1 at 0.0000 0.0000 0.5000
Rh ×1 at 0.0000 0.5000 0.0000
Rh ×4 at 0.0000 0.2568 0.2580
Rh ×1 at 0.5000 0.5000 0.5000
Volume 150.1 Å³ per formula unit, formation energy -0.330 eV/atom

---

SmRh4B4
Space group P4_2/nmc (No. 137), 18 atoms in the conventional cell, origin choice 2
Cell: a = 5.308 Å, c = 7.427 Å
Sm ×2 at 0.2500 0.7500 0.2500
B ×8 at 0.7500 0.5802 0.0995
Rh ×8 at 0.5013 0.2500 0.1061
Volume 104.6 Å³ per formula unit, formation energy -0.567 eV/atom

---

Sr5Rh14B10
Space group Fmmm (No. 69), 116 atoms in the conventional cell
Cell: a = 5.581 Å, b = 9.821 Å, c = 28.773 Å
Sr ×8 at 0.5000 0.5000 0.7108
Sr ×8 at 0.5000 0.5000 0.6039
Sr ×4 at 0.5000 0.5000 0.5000
B ×16 at 0.0000 0.3348 0.7017
B ×16 at 0.0000 0.3345 0.6011
B ×8 at 0.5000 0.3340 0.0000
Rh ×8 at 0.2500 0.2500 0.7500
Rh ×16 at 0.2500 0.2500 0.6515
Rh ×16 at 0.2500 0.2500 0.5507
Rh ×8 at 0.0000 0.0000 0.8474
Rh ×8 at 0.5000 0.5000 0.9494
Volume 394.3 Å³ per formula unit, formation energy -0.536 eV/atom

---

Tb2Rh9B6
Space group P6/mmm (No. 191), 17 atoms in the conventional cell
Cell: a = 5.548 Å, c = 8.493 Å
Tb ×2 at 0.0000 0.0000 0.7057
B ×2 at 0.3333 0.6667 0.0000
B ×4 at 0.3333 0.6667 0.6675
Rh ×6 at 0.5000 0.0000 0.8360
Rh ×3 at 0.5000 0.0000 0.5000
Volume 226.4 Å³ per formula unit, formation energy -0.611 eV/atom

---

TbRh3B2
Space group P6/mmm (No. 191), 6 atoms in the conventional cell
Cell: a = 5.377 Å, c = 3.102 Å
Tb ×1 at 0.0000 0.0000 0.5000
B ×2 at 0.3333 0.6667 0.5000
Rh ×3 at 0.0000 0.5000 0.0000
Volume 77.7 Å³ per formula unit, formation energy -0.714 eV/atom

---

ThRh3B
Space group Pm-3m (No. 221), 5 atoms in the conventional cell
Cell: a = 4.229 Å
Th ×1 at 0.0000 0.0000 0.0000
B ×1 at 0.5000 0.5000 0.5000
Rh ×3 at 0.0000 0.5000 0.5000
Volume 75.7 Å³ per formula unit, formation energy -0.867 eV/atom

---

ThRh4B4
Space group P4_2/nmc (No. 137), 18 atoms in the conventional cell, origin choice 2
Cell: a = 5.335 Å, c = 7.530 Å
Th ×2 at 0.2500 0.7500 0.7500
B ×8 at 0.0824 0.2500 0.9020
Rh ×8 at 0.4994 0.2500 0.6062
Volume 107.1 Å³ per formula unit, formation energy -0.577 eV/atom